Relaxed crystal structures (calculated, ±0.7 kcal/mol per atom)

### KCO3
Space group P2_1/c (No. 14), 20 atoms in the conventional cell
Cell: a = 3.614 Å, b = 10.072 Å, c = 7.737 Å, β = 105.16 °
K ×4 at 0.9255 0.7844 0.0189
C ×4 at 0.3783 0.5035 0.2109
O ×4 at 0.2686 0.5953 0.2922
O ×4 at 0.4395 0.3850 0.2467
O ×4 at 0.4337 0.5530 0.0485
Volume 68.0 Å³ per formula unit, formation energy -186 kcal/mol

### Li4Ni5Cr2O12
Space group P1 (No. 1), 46 atoms in the conventional cell
Cell: a = 4.896 Å, b = 8.703 Å, c = 9.631 Å, α = 89.76 °, β = 78.82 °, γ = 89.73 °
Li ×1 at 0.9998 0.0817 0.7469
Li ×1 at 0.5059 0.0650 0.2531
Li ×1 at 0.7628 0.4201 0.4996
Li ×1 at 0.4900 0.4296 0.2464
Li ×1 at 0.9985 0.5820 0.2566
Li ×1 at 0.5011 0.5700 0.7463
Li ×1 at 0.2396 0.9164 0.4987
Li ×1 at 0.5043 0.9232 0.7500
Cr ×1 at 0.2558 0.2531 0.4998
Cr ×1 at 0.7517 0.2530 0.9929
Cr ×1 at 0.2485 0.7535 0.0070
Cr ×1 at 0.7388 0.7543 0.5020
Ni ×1 at 0.2488 0.0843 0.0018
Ni ×1 at 0.7533 0.0768 0.4991
Ni ×1 at 0.9969 0.2466 0.2518
Ni ×1 at 0.5005 0.2547 0.7463
Ni ×1 at 0.2452 0.4202 0.9980
Ni ×1 at 0.2443 0.5786 0.5015
Ni ×1 at 0.7510 0.5845 0.9979
Ni ×1 at 0.0088 0.7472 0.7490
Ni ×1 at 0.4967 0.7540 0.2539
Ni ×1 at 0.7540 0.9205 0.0014
O ×1 at 0.1118 0.0951 0.3882
O ×1 at 0.8570 0.0914 0.1104
O ×1 at 0.8778 0.2294 0.6065
O ×1 at 0.1260 0.2501 0.8819
O ×1 at 0.6306 0.0929 0.8784
O ×1 at 0.3959 0.0924 0.6161
O ×1 at 0.1343 0.4039 0.3788
O ×1 at 0.6135 0.2240 0.3846
O ×1 at 0.3701 0.2635 0.1121
O ×1 at 0.8852 0.4089 0.1144
O ×1 at 0.5978 0.4151 0.8843
O ×1 at 0.3603 0.4056 0.6058
O ×1 at 0.1435 0.5929 0.8892
O ×1 at 0.8862 0.6003 0.6140
O ×1 at 0.1193 0.7316 0.3933
O ×1 at 0.6067 0.5938 0.3856
O ×1 at 0.8723 0.7514 0.1164
O ×1 at 0.3696 0.5935 0.1227
O ×1 at 0.3965 0.7397 0.6234
O ×1 at 0.1131 0.9102 0.8849
O ×1 at 0.8640 0.9165 0.6142
O ×1 at 0.6320 0.7649 0.8868
O ×1 at 0.6386 0.9084 0.3926
O ×1 at 0.4015 0.9149 0.1151
Volume 201.3 Å³ per formula unit, formation energy -894 kcal/mol